Relaxed crystal structures (computed, ±0.7 kcal/mol per atom)

CuAlCl4
Space group P-42c (No. 112), 12 atoms in the conventional cell
Cell: a = 5.351 Å, c = 10.091 Å
Al ×2 at 0.0000 0.5000 0.7500; neighbours 4 Cl at 2.14 Å
Cu ×2 at 0.0000 0.0000 0.5000; neighbours 4 Cl at 2.34 Å
Cl ×8 at 0.2731 0.2396 0.3702; neighbours 1 Al at 2.14 Å, 1 Cu at 2.34 Å
Volume 144.5 Å³ per formula unit, formation energy -206 kcal/mol

---

Sr6Co4Bi2O15
Space group Pm (No. 6), 108 atoms in the conventional cell
Cell: a = 5.452 Å, b = 16.341 Å, c = 16.351 Å, β = 90.09 °
Sr: neighbours 9 to 10 O at 2.51–3.35 Å
Co: neighbours 5 to 6 O at 1.83–2.51 Å, 0 to 1 Co at 2.51 Å
Bi: neighbours 3 O at 2.06–2.13 Å
O: neighbours 0 to 4 Co at 1.83–2.51 Å, 2 to 4 Sr at 2.51–3.35 Å, 0 to 1 Bi at 2.06–2.13 Å
Volume 364.2 Å³ per formula unit, formation energy -1320 kcal/mol

---

Na8Al6Si6CO27
Space group R3 (No. 146), 144 atoms in the conventional cell
Cell: a = 12.688 Å, c = 15.536 Å
Na ×9 at 0.7851 0.2149 0.3901; neighbours 7 O at 2.41–3.04 Å
Na ×9 at 0.6348 0.8174 0.5954; neighbours 5 O at 2.26–3.05 Å
Na ×3 at 0.0000 0.0000 0.3017; neighbours 6 O at 2.27–3.01 Å
Na ×3 at 0.0000 0.0000 0.8004; neighbours 6 O at 2.35–2.94 Å
Al ×9 at 0.5854 0.9178 0.4177; neighbours 4 O at 1.73 Å
Al ×9 at 0.7502 0.7520 0.2501; neighbours 4 O at 1.73 Å
Si ×9 at 0.7524 0.0009 0.2504; neighbours 4 O at 1.61 Å
Si ×9 at 0.5839 0.6667 0.4180; neighbours 4 O at 1.61 Å
C ×3 at 0.0000 0.0000 0.9936; neighbours 3 O at 1.29 Å
O ×9 at 0.8048 0.9077 0.2548; neighbours 1 Si at 1.62 Å, 1 Al at 1.74 Å, 1 Na at 2.27 Å
O ×9 at 0.5995 0.7947 0.4515; neighbours 1 Si at 1.62 Å, 1 Al at 1.74 Å, 2 Na at 2.27–2.94 Å
O ×9 at 0.4506 0.7250 0.6608; neighbours 1 C at 1.29 Å, 3 Na at 2.26–2.46 Å
O ×9 at 0.6655 0.0411 0.4861; neighbours 1 Si at 1.61 Å, 1 Al at 1.74 Å, 1 Na at 2.46 Å
O ×9 at 0.8676 0.7278 0.2825; neighbours 1 Si at 1.62 Å, 1 Al at 1.74 Å, 2 Na at 2.41–3.01 Å
O ×9 at 0.6629 0.6292 0.4792; neighbours 1 Si at 1.62 Å, 1 Al at 1.73 Å, 1 Na at 2.46 Å
O ×9 at 0.7033 0.0080 0.6472; neighbours 1 Si at 1.62 Å, 1 Al at 1.73 Å, 2 Na at 2.27–3.02 Å
O ×9 at 0.7088 0.7036 0.6537; neighbours 1 Si at 1.61 Å, 1 Al at 1.73 Å, 2 Na at 2.27–3.04 Å
O ×9 at 0.7963 0.8939 0.7549; neighbours 1 Si at 1.62 Å, 1 Al at 1.74 Å, 2 Na at 2.35–3.05 Å
Volume 722.0 Å³ per formula unit, formation energy -3299 kcal/mol

---

La7C3I10
Space group P-1 (No. 2), 40 atoms in the conventional cell
Cell: a = 9.709 Å, b = 11.687 Å, c = 13.982 Å, α = 79.30 °, β = 71.19 °, γ = 65.87 °
La ×2 at 0.0421 0.4241 0.8360; neighbours 1 C at 2.34 Å, 5 I at 3.17–3.41 Å
La ×2 at 0.8289 0.2482 0.1004; neighbours 1 C at 2.33 Å, 5 I at 3.20–3.44 Å
La ×2 at 0.0516 0.8845 0.1758; neighbours 4 C at 2.76 Å, 4 I at 3.30–3.37 Å
La ×2 at 0.3798 0.9229 0.6397; neighbours 1 C at 2.35 Å, 5 I at 3.21–3.40 Å
La ×2 at 0.7439 0.9513 0.0795; neighbours 4 C at 2.71–2.77 Å, 4 I at 3.28–3.39 Å
La ×2 at 0.8692 0.7210 0.4163; neighbours 2 C at 2.65 Å, 5 I at 3.15–3.42 Å
La ×2 at 0.5369 0.7931 0.3096; neighbours 2 C at 2.65 Å, 5 I at 3.18–3.39 Å
C ×2 at 0.1676 0.2268 0.7686; neighbours 1 C at 1.41 Å, 5 La at 2.34–2.77 Å
C ×2 at 0.9613 0.0578 0.0225; neighbours 1 C at 1.40 Å, 5 La at 2.33–2.76 Å
C ×2 at 0.7547 0.8888 0.2771; neighbours 1 C at 1.41 Å, 5 La at 2.35–2.76 Å
I ×2 at 0.0464 0.4285 0.3635; neighbours 3 La at 3.17–3.42 Å
I ×2 at 0.1505 0.3037 0.0415; neighbours 4 La at 3.25–3.41 Å
I ×2 at 0.6049 0.0777 0.8787; neighbours 4 La at 3.20–3.39 Å
I ×2 at 0.6433 0.5209 0.2255; neighbours 3 La at 3.19–3.44 Å
I ×2 at 0.4332 0.3519 0.4770; neighbours 3 La at 3.18–3.40 Å
I ×2 at 0.2795 0.0474 0.4302; neighbours 4 La at 3.28–3.32 Å
I ×2 at 0.1914 0.7516 0.3767; neighbours 3 La at 3.15–3.39 Å
I ×2 at 0.7094 0.3957 0.9063; neighbours 3 La at 3.20–3.30 Å
I ×2 at 0.9345 0.1337 0.3043; neighbours 3 La at 3.21–3.31 Å
I ×2 at 0.4944 0.2235 0.1688; neighbours 3 La at 3.20–3.28 Å
Volume 683.9 Å³ per formula unit, formation energy -652 kcal/mol

---

Cs2WCl6
Space group Fm-3m (No. 225), 36 atoms in the conventional cell
Cell: a = 10.162 Å
Cs ×8 at 0.2500 0.2500 0.2500; neighbours 12 Cl at 3.60 Å
W ×4 at 0.0000 0.0000 0.5000; neighbours 6 Cl at 2.38 Å
Cl ×24 at 0.0000 0.7345 0.0000; neighbours 1 W at 2.38 Å, 4 Cs at 3.60 Å
Volume 262.3 Å³ per formula unit, formation energy -349 kcal/mol

---

NaInN2F6
Space group C2 (No. 5), 20 atoms in the conventional cell
Cell: a = 9.658 Å, b = 8.162 Å, c = 7.079 Å, β = 131.74 °
Na ×2 at 0.5000 0.1049 0.5000; neighbours 4 F at 2.17 Å
In ×2 at 0.5000 0.3645 0.0000; neighbours 4 F at 1.96 Å
N ×4 at 0.2696 0.9272 0.7151; neighbours 1 F at 1.32 Å
F ×4 at 0.0096 0.7271 0.2359; neighbours 1 In at 1.96 Å, 1 Na at 2.17 Å
F ×4 at 0.3981 0.8597 0.7251; neighbours 1 N at 1.32 Å
F ×4 at 0.7254 0.4993 0.2077; neighbours 1 In at 1.96 Å, 1 Na at 2.18 Å
Volume 208.2 Å³ per formula unit, formation energy -253 kcal/mol

Relaxed crystal structure (±0.03 eV/atom)

### CrP3O9
Space group C2/c (No. 15), 52 atoms in the conventional cell
Cell: a = 13.001 Å, b = 6.425 Å, c = 9.294 Å, β = 126.17 °
Cr ×4; neighbours 6 O at 1.94–1.97 Å
P ×4; neighbours 4 O at 1.48–1.57 Å
P ×8; neighbours 4 O at 1.48–1.57 Å
O ×4; neighbours 2 P at 1.56 Å
O ×8; neighbours 1 P at 1.48 Å, 1 Cr at 1.97 Å
O ×8; neighbours 1 P at 1.48 Å, 1 Cr at 1.94 Å
O ×8; neighbours 2 P at 1.57 Å
O ×8; neighbours 1 P at 1.49 Å, 1 Cr at 1.97 Å
Volume 156.7 Å³ per formula unit, formation energy -2.440 eV/atom